Crystal structures (computed, ±0.03 eV/atom)

Cu6TaVS8
Space group P-4m2 (No. 115), 16 atoms in the conventional cell
Cell: a = 7.668 Å, c = 5.427 Å
Ta ×1 at 0.0000 0.0000 0.5000; neighbours 4 S at 2.31 Å, 6 Cu at 2.71–2.75 Å
V ×1 at 0.5000 0.5000 0.5000; neighbours 4 S at 2.21 Å, 4 Cu at 2.67 Å
Cu ×4 at 0.2538 0.7462 0.5000; neighbours 4 S at 2.29–2.36 Å, 1 V at 2.67 Å, 1 Ta at 2.75 Å
Cu ×1 at 0.0000 0.0000 0.0000; neighbours 4 S at 2.34 Å, 2 Ta at 2.71 Å
Cu ×1 at 0.5000 0.5000 0.0000; neighbours 4 S at 2.30 Å
S ×4 at 0.5000 0.2651 0.2632; neighbours 1 V at 2.21 Å, 3 Cu at 2.29 Å
S ×4 at 0.0000 0.7538 0.2557; neighbours 1 Ta at 2.31 Å, 3 Cu at 2.34 Å
Volume 319.1 Å³ per formula unit, formation energy −0.689 eV/atom

Cu2TbS2
Space group P-3m1 (No. 164), 5 atoms in the conventional cell
Cell: a = 3.867 Å, c = 6.479 Å
Tb ×1 at 0.0000 0.0000 0.0000; neighbours 6 S at 2.80 Å
Cu ×2 at 0.6667 0.3333 0.6373; neighbours 4 S at 2.33–2.45 Å
S ×2 at 0.6667 0.3333 0.2599; neighbours 4 Cu at 2.33–2.45 Å, 3 Tb at 2.80 Å
Volume 83.9 Å³ per formula unit, formation energy −1.035 eV/atom